CoO with oxides of group 6 (computed, from a machine-learned potential, ±10 kJ/mol)

element  reaction             energy per formula unit of product (kJ/mol)  change in volume (%)
Cr       CrO3 + CoO = CoCrO4  -88                                          -12.7
Mo       MoO3 + CoO = CoMoO4  -55                                          -12.7
W        WO3 + CoO = CoWO4    -59                                          -14.1

* * *

Co2S3 with sulfides of the 3d metals (±0.16 eV)

| element | reaction | reaction energy per formula unit formed (eV) | change in volume (%) |
| --- | --- | --- | --- |
| Ni | NiS + Co2S3 -> Co2NiS4 | -0.26 | 4.3 |
| Cu | CuS + Co2S3 -> Co2CuS4 | -0.38 | 1.5 |
| Zn | ZnS + Co2S3 -> ZnCo2S4 | 0.08 | 0.8 |

* * *

Re2O7 with oxides of the 3d metals (±0.18 eV)

| element | reaction | energy per formula unit of product (eV) |
| --- | --- | --- |
| Mn | MnO + Re2O7 ⟶ MnRe2O8 | -1.53 |
| Co | CoO + Re2O7 ⟶ CoRe2O8 | -1.26 |
| Ni | NiO + Re2O7 ⟶ NiRe2O8 | -1.08 |
| Zn | ZnO + Re2O7 ⟶ ZnRe2O8 | -0.93 |

* * *

Cr2O3 with oxides of group 5 (±0.1 eV)

element: V, Nb, Ta
reaction: V2O5 + Cr2O3 -> 2 CrVO4, Nb2O5 + Cr2O3 -> 2 CrNbO4, Ta2O5 + Cr2O3 -> 2 CrTaO4
reaction energy per formula unit formed (eV): -0.19, -0.10, -0.16
change in volume (%): 0.2, -4.2, -1.0